Crystal structures (calculated, from a machine-learned potential, ±6 kJ/mol per atom)

### Sr2CoCeO6
Space group Fm-3m (No. 225), 40 atoms in the conventional cell
Cell: a = 8.056 Å
Sr ×8 at 0.2500 0.7500 0.7500
Ce ×4 at 0.0000 0.0000 0.0000
Co ×4 at 0.5000 0.0000 0.0000
O ×24 at 0.2685 0.0000 0.0000
Volume 130.7 Å³ per formula unit, formation energy -2593 kJ/mol
Same arrangement of atoms: Cs2AgGaCl6, Ca2FeZrO6, K2TlAsF6, Eu2YWO6

### CePu4Co3
Space group P-1 (No. 2), 16 atoms in the conventional cell
Cell: a = 5.614 Å, b = 7.645 Å, c = 8.266 Å, α = 85.55 °, β = 70.25 °, γ = 75.88 °
Ce ×2 at 0.2505 0.5437 0.4753
Pu ×2 at 0.8887 0.8644 0.2997
Pu ×2 at 0.1786 0.7002 0.8727
Pu ×2 at 0.7104 0.8694 0.6972
Pu ×2 at 0.5546 0.6999 0.1189
Co ×2 at 0.2500 0.9995 0.9999
Co ×2 at 0.8536 0.4991 0.8206
Co ×2 at 0.6613 0.1800 0.4950
Volume 161.9 Å³ per formula unit, formation energy -51 kJ/mol

### Ce2Ru3Co
Space group R-3m (No. 166), 18 atoms in the conventional cell
Cell: a = 5.303 Å, c = 12.607 Å
Ce ×6 at 0.0000 0.0000 0.6250
Co ×3 at 0.6667 0.3333 0.3333
Ru ×9 at 0.5000 0.5000 0.5000
Volume 102.3 Å³ per formula unit, formation energy -152 kJ/mol
Same arrangement of atoms: Hf2AgAl3, Zr2V3Fe, Tb2CoAl3, Hf2NiAl3